Mg6CoC polymorphs (computed, from a machine-learned potential, ±7 meV/atom)

a) Amm2, 139.8 Å³ per formula unit, energy above the lowest 29 meV/atom; a = 3.722 Å, b = 8.210 Å, c = 9.148 Å
   Mg (0.500, 0.251, 0.143): 1 C at 2.26 Å, 8 Mg at 2.80–3.06 Å, 2 Co at 3.05–3.10 Å
   Mg (0.000, 0.321, 0.884): 9 Mg at 2.95–3.29 Å, 2 Co at 3.23 Å
   Mg (0.000, 0.500, 0.206): 2 Co at 2.55 Å, 8 Mg at 2.83–3.29 Å
   Mg (0.000, 0.500, 0.598): 2 C at 2.30 Å, 2 Co at 2.62 Å, 8 Mg at 2.80–3.28 Å
   Co (0.500, 0.500, 0.397): 12 Mg at 2.55–3.23 Å
   C (0.500, 0.500, 0.745): 4 Mg at 2.26–2.30 Å

b) Amm2, 144.5 Å³ per formula unit, energy above the lowest 0 meV/atom; a = 3.156 Å, b = 7.967 Å, c = 11.495 Å
   Mg (0.500, 0.320, 0.095): 2 C at 2.27 Å, 8 Mg at 2.87–3.16 Å, 1 Co at 2.88 Å
   Mg (0.500, 0.500, 0.862): 10 Mg at 2.92–3.16 Å
   Mg (0.000, 0.172, 0.829): 1 C at 2.35 Å, 2 Co at 2.70 Å, 8 Mg at 2.74–3.34 Å
   Mg (0.000, 0.500, 0.648): 2 Co at 2.51 Å, 10 Mg at 2.92–3.34 Å
   Co (0.500, 0.500, 0.478): 8 Mg at 2.51–2.88 Å, 2 Co at 3.16 Å
   C (0.000, 0.500, 0.163): 6 Mg at 2.27–2.35 Å

* * *

Mg6CoCd polymorphs (±5 kJ/mol)

1) Amm2, 157.9 Å³ per formula unit, relative energy 0.0 kJ/mol; a = 4.824 Å, b = 6.200 Å, c = 10.556 Å
   Mg (0.500, 0.252, 0.085): 8 Mg at 3.00–3.13 Å, 2 Co at 3.02–3.10 Å, 2 Cd at 3.06 Å
   Mg (0.000, 0.238, 0.911): 8 Mg at 2.91–3.25 Å, 2 Co at 2.95 Å, 2 Cd at 3.02 Å
   Mg (0.000, 0.500, 0.174): 10 Mg at 2.91–3.21 Å, 2 Co at 2.93 Å
   Mg (0.000, 0.500, 0.667): 2 Cd at 2.99 Å, 10 Mg at 3.00–3.10 Å
   Cd (0.500, 0.500, 0.834): 10 Mg at 2.99–3.06 Å, 2 Co at 3.10 Å
   Co (0.500, 0.500, 0.331): 10 Mg at 2.93–3.10 Å, 2 Cd at 3.10 Å

2) Amm2, 158.0 Å³ per formula unit, relative energy 1.6 kJ/mol; a = 4.878 Å, b = 6.177 Å, c = 10.490 Å
   Mg (0.500, 0.253, 0.088): 2 Co at 2.98–3.11 Å, 2 Cd at 3.00 Å, 8 Mg at 3.00–3.12 Å
   Mg (0.500, 0.500, 0.836): 10 Mg at 3.03–3.05 Å, 2 Co at 3.09 Å
   Mg (0.000, 0.236, 0.907): 2 Cd at 2.91–3.18 Å, 2 Co at 2.91 Å, 8 Mg at 2.91–3.26 Å
   Mg (0.000, 0.500, 0.663): 10 Mg at 3.00–3.06 Å, 2 Cd at 3.09 Å
   Cd (0.000, 0.500, 0.167): 10 Mg at 2.91–3.18 Å, 2 Co at 3.08 Å
   Co (0.500, 0.500, 0.345): 10 Mg at 2.91–3.11 Å, 2 Cd at 3.08 Å

* * *

Mg6CoCrO8 polymorphs (±7 meV/atom)

A) P4/mmm, 149.3 Å³ per formula unit, energy above the lowest 2 meV/atom; a = 4.220 Å, c = 8.381 Å
   Mg: 6 O at 2.08–2.11 Å
   Cr: 6 O at 2.05–2.11 Å
   Co: 6 O at 2.11–2.14 Å
   O: 0 to 2 Cr at 2.05–2.11 Å, 4 to 6 Mg at 2.08–2.11 Å, 0 to 2 Co at 2.11–2.14 Å

B) P4/mmm, 149.3 Å³ per formula unit, energy above the lowest 0 meV/atom; a = 4.222 Å, c = 8.372 Å
   Mg: 6 O at 2.05–2.11 Å
   Cr: 6 O at 2.08–2.11 Å
   Co: 6 O at 2.11–2.13 Å
   O: 2 to 6 Mg at 2.05–2.11 Å, 0 to 2 Co at 2.11–2.13 Å, 0 to 2 Cr at 2.08–2.11 Å

* * *

Mg6CoCuO8 polymorphs

A) P4/mmm, 147.4 Å³ per formula unit, energy above the lowest 0 meV/atom
   Mg: 6 O at 2.09–2.11 Å
   Co: 6 O at 2.09 Å
   Cu: 6 O at 2.10 Å
   O: 0 to 2 Co at 2.09 Å, 4 to 6 Mg at 2.09–2.11 Å, 0 to 2 Cu at 2.10 Å

B) P4/mmm, 147.7 Å³ per formula unit, energy above the lowest 4 meV/atom
   Mg: 6 O at 2.06–2.11 Å
   Co: 6 O at 2.11 Å
   Cu: 6 O at 2.06–2.11 Å
   O: 0 to 2 Cu at 2.06–2.11 Å, 2 to 6 Mg at 2.06–2.11 Å, 0 to 2 Co at 2.11 Å

* * *

Mg6CoNbO8 polymorphs (±10 kJ/mol)

A) P4/mmm, 154.8 Å³ per formula unit, relative energy 70.2 kJ/mol
   Mg: 6 O at 2.03–2.27 Å
   Nb: 6 O at 2.12–2.15 Å
   Co: 6 O at 2.12–2.15 Å
   O: 4 to 6 Mg at 2.03–2.27 Å, 0 to 2 Nb at 2.12–2.15 Å, 0 to 2 Co at 2.12–2.15 Å
B) P4/mmm, 153.4 Å³ per formula unit, relative energy 0.0 kJ/mol
   Mg: 6 O at 2.07–2.21 Å
   Nb: 6 O at 2.11–2.23 Å
   Co: 6 O at 2.11–2.24 Å
   O: 2 to 6 Mg at 2.07–2.21 Å, 0 to 2 Co at 2.11–2.24 Å, 0 to 2 Nb at 2.11–2.23 Å

* * *

Mg6CoNi polymorphs (±1.2 kcal/mol)

1) Pm, 144.9 Å³ per formula unit, energy above the lowest 8.8 kcal/mol
   Mg: 2 Ni at 2.86–3.07 Å, 2 Co at 2.90–3.12 Å, 8 Mg at 2.91–3.10 Å
   Mg: 2 Co at 2.89–3.02 Å, 8 Mg at 2.89–3.10 Å, 2 Ni at 2.96–3.03 Å
   Mg: 2 Co at 2.78 Å, 2 Ni at 2.81 Å, 8 Mg at 2.85–3.08 Å
   Mg: 8 Mg at 2.78–3.17 Å, 2 Ni at 3.03 Å, 2 Co at 3.09 Å
   Mg: 10 Mg at 2.78–3.26 Å, 2 Co at 2.83 Å
   Mg: 10 Mg at 2.80–3.26 Å, 2 Ni at 2.82 Å
   Co: 1 Ni at 2.45 Å, 10 Mg at 2.78–3.12 Å
   Ni: 1 Co at 2.45 Å, 10 Mg at 2.81–3.07 Å
2) Amm2, 141.8 Å³ per formula unit, energy above the lowest 0.0 kcal/mol
   Mg: 2 Ni at 2.73 Å, 9 Mg at 2.81–3.50 Å, 2 Co at 2.88–2.90 Å
   Mg: 10 Mg at 2.81–3.45 Å, 2 Ni at 3.03 Å, 2 Co at 3.30 Å
   Mg: 2 Co at 2.73 Å, 9 Mg at 2.80–3.50 Å, 2 Ni at 2.88–2.90 Å
   Mg: 10 Mg at 2.80–3.45 Å, 2 Co at 3.02 Å, 2 Ni at 3.30 Å
   Co: 12 Mg at 2.73–3.30 Å
   Ni: 12 Mg at 2.73–3.30 Å